## Crystal structures (calculated, machine-learned potential, ±0.05 eV per atom)

LiCr6O11
Space group Cc (No. 9), 72 atoms in the conventional cell
Cell: a = 5.677 Å, b = 9.850 Å, c = 12.841 Å, β = 90.03 °
Li ×4; neighbours 3 O at 1.96–1.98 Å
Cr ×4; neighbours 6 O at 1.82–1.99 Å
Cr ×4; neighbours 5 O at 1.77–2.11 Å
Cr ×4; neighbours 6 O at 1.91–2.00 Å
Cr ×4; neighbours 6 O at 1.93–2.02 Å
Cr ×4; neighbours 6 O at 1.82–1.99 Å
Cr ×4; neighbours 6 O at 1.92–2.00 Å
O ×4; neighbours 3 Cr at 1.77–2.00 Å
O ×4; neighbours 3 Cr at 1.92–1.93 Å, 1 Li at 1.98 Å
O ×4; neighbours 3 Cr at 1.87–1.94 Å
O ×4; neighbours 4 Cr at 1.99–2.06 Å
O ×4; neighbours 4 Cr at 1.99–2.11 Å
O ×4; neighbours 3 Cr at 1.91–1.94 Å, 1 Li at 1.98 Å
O ×4; neighbours 3 Cr at 1.77–2.02 Å
O ×4; neighbours 3 Cr at 1.82–1.92 Å
O ×4; neighbours 3 Cr at 1.82–1.92 Å
O ×4; neighbours 3 Cr at 1.92–1.96 Å, 1 Li at 1.96 Å
O ×4; neighbours 3 Cr at 1.77–2.01 Å
Volume 179.5 Å³ per formula unit, formation energy -38.85 eV per formula unit

---

Li8Fe7SbP12O48
Space group P1 (No. 1), 76 atoms in the conventional cell
Cell: a = 8.557 Å, b = 8.618 Å, c = 11.921 Å, α = 89.80 °, β = 89.90 °, γ = 89.97 °
Li: neighbours 4 O at 1.86–2.06 Å
Fe: neighbours 6 O at 1.87–2.13 Å
Sb: neighbours 6 O at 1.91–1.98 Å
P: neighbours 4 O at 1.48–1.59 Å
O: neighbours 1 P at 1.48–1.59 Å, 0 to 1 Fe at 1.87–2.13 Å, 0 to 1 Li at 1.86–2.06 Å, 0 to 1 Sb at 1.91–1.98 Å
Volume 879.1 Å³ per formula unit, formation energy -174.71 eV per formula unit

---

TaNbCu6Te8
Space group P-4m2 (No. 115), 16 atoms in the conventional cell
Cell: a = 8.340 Å, c = 5.897 Å
Ta ×1; neighbours 4 Te at 2.65 Å, 6 Cu at 2.95 Å
Nb ×1; neighbours 4 Te at 2.65 Å, 6 Cu at 2.95 Å
Cu ×4; neighbours 4 Te at 2.59 Å, 1 Ta at 2.95 Å, 1 Nb at 2.95 Å
Cu ×1; neighbours 4 Te at 2.59 Å, 2 Nb at 2.95 Å
Cu ×1; neighbours 4 Te at 2.59 Å, 2 Ta at 2.95 Å
Te ×4; neighbours 3 Cu at 2.59 Å, 1 Ta at 2.65 Å
Te ×4; neighbours 3 Cu at 2.59 Å, 1 Nb at 2.65 Å
Volume 410.1 Å³ per formula unit, formation energy -5.73 eV per formula unit
Same arrangement of atoms: Cu6TaNbS8

---

BeAlH5
Space group C2/c (No. 15), 28 atoms in the conventional cell
Cell: a = 5.917 Å, b = 7.024 Å, c = 6.209 Å, β = 115.93 °
Be ×4; neighbours 4 H at 1.42 Å
Al ×4; neighbours 6 H at 1.68–1.70 Å
H ×8; neighbours 1 Be at 1.42 Å, 1 Al at 1.70 Å
H ×4; neighbours 2 Al at 1.68 Å
H ×8; neighbours 1 Be at 1.42 Å, 1 Al at 1.70 Å
Volume 58.0 Å³ per formula unit, formation energy -0.53 eV per formula unit